## Crystal structures (computed, machine-learned potential, ±5 kJ/mol per atom)

LiCa2Mg
Space group Fm-3m (No. 225), 16 atoms in the conventional cell
Cell: a = 7.971 Å
Li ×4 at 0.0000 0.5000 0.0000; neighbours 8 Ca at 3.45 Å
Ca ×8 at 0.7500 0.7500 0.7500; neighbours 4 Li at 3.45 Å, 4 Mg at 3.45 Å, 6 Ca at 3.99 Å
Mg ×4 at 0.5000 0.5000 0.0000; neighbours 8 Ca at 3.45 Å
Volume 126.6 Å³ per formula unit, formation energy -11 kJ/mol
Same arrangement of atoms: BeIr2Al, Ca2AuBi, Gd2ZnGa

LiCaMgSiN3
Space group C2/m (No. 12), 28 atoms in the conventional cell
Cell: a = 5.544 Å, b = 9.799 Å, c = 5.971 Å, β = 97.03 °
Li ×4 at 0.1777 0.5000 0.9092; neighbours 3 N at 2.00–2.20 Å
Ca ×4 at 0.5000 0.1808 0.5000; neighbours 6 N at 2.48–2.75 Å
Mg ×4 at 0.5000 0.2653 0.0000; neighbours 4 N at 2.06–2.08 Å
Si ×4 at 0.1302 0.0000 0.6785; neighbours 4 N at 1.71–1.80 Å, 1 Si at 2.42 Å
N ×4 at 0.3085 0.5000 0.6108; neighbours 2 Si at 1.78–1.80 Å, 1 Li at 2.00 Å, 2 Ca at 2.49 Å
N ×8 at 0.7530 0.1455 0.1903; neighbours 1 Si at 1.71 Å, 2 Mg at 2.06–2.08 Å, 1 Li at 2.20 Å, 2 Ca at 2.48–2.75 Å
Volume 80.5 Å³ per formula unit, formation energy -780 kJ/mol

LiCa9MgP7O28
Space group R3c (No. 161), 276 atoms in the conventional cell
Cell: a = 10.248 Å, c = 36.921 Å
Li ×6 at 0.6667 0.3333 0.1539; neighbours 3 O at 2.18 Å
Ca ×18 at 0.2721 0.1417 0.0684; neighbours 8 O at 2.31–2.76 Å
Ca ×18 at 0.5415 0.4772 0.0100; neighbours 9 O at 2.37–3.03 Å
Ca ×18 at 0.0448 0.5365 0.1047; neighbours 8 O at 2.33–2.70 Å
Mg ×6 at 0.6667 0.3333 0.3331; neighbours 6 O at 2.05 Å
P ×6 at 0.6667 0.3333 0.0691; neighbours 4 O at 1.53 Å
P ×18 at 0.0111 0.5257 0.3036; neighbours 4 O at 1.53 Å
P ×18 at 0.9733 0.5036 0.2001; neighbours 4 O at 1.52–1.56 Å
O ×18 at 0.5245 0.3327 0.0826; neighbours 1 P at 1.54 Å, 3 Ca at 2.33–3.03 Å
O ×18 at 0.3788 0.1966 0.0106; neighbours 1 P at 1.53 Å, 3 Ca at 2.33–2.50 Å
O ×6 at 0.6667 0.3333 0.0277; neighbours 1 P at 1.53 Å, 3 Ca at 2.48 Å
O ×18 at 0.0619 0.6871 0.2914; neighbours 1 P at 1.53 Å, 3 Ca at 2.37–2.56 Å
O ×18 at 0.8409 0.4280 0.2964; neighbours 1 P at 1.54 Å, 1 Mg at 2.06 Å, 2 Ca at 2.41–2.43 Å
O ×18 at 0.3632 0.9087 0.2840; neighbours 1 P at 1.53 Å, 3 Ca at 2.31–2.70 Å
O ×18 at 0.9432 0.6110 0.2232; neighbours 1 P at 1.54 Å, 3 Ca at 2.36–2.45 Å
O ×18 at 0.4353 0.0898 0.2156; neighbours 1 P at 1.52 Å, 3 Ca at 2.42–2.76 Å
O ×18 at 0.1480 0.5774 0.1998; neighbours 1 P at 1.56 Å, 1 Mg at 2.05 Å, 2 Ca at 2.50 Å
O ×18 at 0.9044 0.4969 0.1624; neighbours 1 P at 1.54 Å, 1 Li at 2.18 Å, 2 Ca at 2.49–2.62 Å
Volume 559.6 Å³ per formula unit, formation energy -14299 kJ/mol
Same arrangement of atoms: LiCa9MnP7O28, LiCa9CoP7O28

Li2CaMn2N2
Space group P4/mbm (No. 127), 14 atoms in the conventional cell
Cell: a = 6.971 Å, c = 3.878 Å
Li ×4 at 0.1151 0.6151 0.0000; neighbours 3 N at 2.05–2.09 Å
Ca ×2 at 0.0000 0.0000 0.0000; neighbours 4 N at 2.57 Å
Mn ×4 at 0.6755 0.1755 0.5000; neighbours 2 N at 1.94 Å
N ×4 at 0.6775 0.1775 0.0000; neighbours 2 Mn at 1.94 Å, 3 Li at 2.05–2.09 Å, 2 Ca at 2.57 Å
Volume 94.2 Å³ per formula unit, formation energy -358 kJ/mol

* * *

## Crystal structures (±0.05 eV/atom)

### Li3CaMnN3
Space group R-3 (No. 148), 48 atoms in the conventional cell
Cell: a = 5.707 Å, c = 18.386 Å
Li ×18 at 0.3562 0.0579 0.5373; neighbours 4 N at 1.99–2.19 Å
Ca ×6 at 0.0000 0.0000 0.3369; neighbours 6 N at 2.50–2.61 Å
Mn ×6 at 0.3333 0.6667 0.6030; neighbours 3 N at 1.77 Å, 1 Mn at 2.34 Å
N ×18 at 0.3283 0.3629 0.5801; neighbours 1 Mn at 1.77 Å, 4 Li at 1.99–2.19 Å, 2 Ca at 2.50–2.61 Å
Volume 86.4 Å³ per formula unit, formation energy -0.673 eV/atom
Same arrangement of atoms: Li3SrMnN3

### LiCa9MnP7O28
Space group R3c (No. 161), 276 atoms in the conventional cell
Cell: a = 10.292 Å, c = 36.996 Å
Li ×6 at 0.0000 0.0000 0.8194; neighbours 3 O at 2.20 Å
Ca ×18 at 0.5351 0.4745 0.8996; neighbours 8 O at 2.31–2.83 Å
Ca ×18 at 0.1584 0.8693 0.9355; neighbours 8 O at 2.34–2.74 Å
Ca ×18 at 0.2087 0.3979 0.8408; neighbours 9 O at 2.37–3.02 Å
Mn ×6 at 0.0000 0.0000 0.9978; neighbours 6 O at 2.12–2.14 Å
P ×18 at 0.5137 0.5267 0.8007; neighbours 4 O at 1.53 Å
P ×18 at 0.3039 0.1697 0.8650; neighbours 4 O at 1.52–1.56 Å
P ×6 at 0.3333 0.6667 0.8997; neighbours 4 O at 1.53 Å
O ×18 at 0.7096 0.8626 0.6746; neighbours 1 P at 1.53 Å, 3 Ca at 2.35–2.52 Å
O ×18 at 0.9574 0.6028 0.9555; neighbours 1 P at 1.53 Å, 3 Ca at 2.37–2.58 Å
O ×18 at 0.4303 0.5747 0.6994; neighbours 1 P at 1.56 Å, 1 Mn at 2.12 Å, 2 Ca at 2.48 Å
O ×18 at 0.5854 0.4298 0.7922; neighbours 1 P at 1.54 Å, 1 Mn at 2.14 Å, 2 Ca at 2.41–2.42 Å
O ×18 at 0.7733 0.7619 0.8801; neighbours 1 P at 1.52 Å, 3 Ca at 2.41–2.83 Å
O ×18 at 0.9252 0.7603 0.8269; neighbours 1 P at 1.55 Å, 1 Li at 2.20 Å, 2 Ca at 2.50–2.62 Å
O ×18 at 0.1416 0.1414 0.7463; neighbours 1 P at 1.54 Å, 3 Ca at 2.34–3.02 Å
O ×18 at 0.6706 0.6121 0.7208; neighbours 1 P at 1.54 Å, 3 Ca at 2.35–2.46 Å
O ×18 at 0.0946 0.6383 0.7818; neighbours 1 P at 1.53 Å, 3 Ca at 2.31–2.74 Å
O ×6 at 0.0000 0.0000 0.6915; neighbours 1 P at 1.53 Å, 3 Ca at 2.48 Å
Volume 565.6 Å³ per formula unit, formation energy -3.169 eV/atom
Same arrangement of atoms: LiCa9CoP7O28, LiCa9MgP7O28

### Li6Ca12Mo4N16O3
Space group I-43d (No. 220), 164 atoms in the conventional cell
Cell: a = 12.978 Å
Li ×24 at 0.7500 0.2740 0.0000; neighbours 1 O at 1.93 Å, 2 N at 2.06 Å
Ca ×48 at 0.3846 0.8257 0.2850; neighbours 1 O at 2.31 Å, 5 N at 2.40–2.70 Å
Mo ×16 at 0.3870 0.8870 0.6130; neighbours 4 N at 1.84–1.89 Å
N ×16 at 0.8049 0.3049 0.1951; neighbours 1 Mo at 1.84 Å, 3 Ca at 2.49 Å
N ×48 at 0.3925 0.8401 0.4757; neighbours 1 Mo at 1.89 Å, 1 Li at 2.06 Å, 4 Ca at 2.40–2.70 Å
O ×12 at 0.0000 0.2500 0.3750; neighbours 2 Li at 1.93 Å, 4 Ca at 2.31 Å
Volume 546.5 Å³ per formula unit, formation energy -1.317 eV/atom
Same arrangement of atoms: Li6Ca12Re4N16O3, Li6Ca12W4N16O3

### Li2Ca5N4
Space group P4/ncc (No. 130), 44 atoms in the conventional cell, origin choice 2
Cell: a = 7.885 Å, c = 12.996 Å
Li ×8 at 0.0969 0.9031 0.2500; neighbours 2 N at 1.91 Å
Ca ×4 at 0.7500 0.7500 0.3740; neighbours 4 N at 2.59 Å
Ca ×16 at 0.1330 0.5789 0.4151; neighbours 4 N at 2.36–2.51 Å
N ×16 at 0.6327 0.0547 0.3932; neighbours 1 Li at 1.91 Å, 5 Ca at 2.36–2.59 Å
Volume 202.0 Å³ per formula unit, formation energy -0.688 eV/atom
Same arrangement of atoms: Ca5Cu2N4, Ca5Au2N4

### LiCaN
Space group Pnma (No. 62), 12 atoms in the conventional cell
Cell: a = 8.458 Å, b = 3.651 Å, c = 5.514 Å
Li ×4 at 0.5469 0.7500 0.5738; neighbours 3 N at 2.08–2.09 Å
Ca ×4 at 0.1563 0.7500 0.4740; neighbours 4 N at 2.43–2.47 Å
N ×4 at 0.5928 0.2500 0.7395; neighbours 3 Li at 2.08–2.09 Å, 4 Ca at 2.43–2.47 Å
Volume 42.6 Å³ per formula unit, formation energy -0.714 eV/atom

### Li6Ca12W4N16O3
Space group I-43d (No. 220), 164 atoms in the conventional cell
Cell: a = 12.999 Å
Li ×24 at 0.2500 0.7731 0.5000; neighbours 1 O at 1.93 Å, 2 N at 2.07 Å
Ca ×48 at 0.8840 0.3258 0.7861; neighbours 1 O at 2.32 Å, 5 N at 2.41–2.71 Å
W ×16 at 0.8870 0.3870 0.1130; neighbours 4 N at 1.86–1.89 Å
N ×16 at 0.3044 0.8044 0.6956; neighbours 1 W at 1.86 Å, 3 Ca at 2.48 Å
N ×48 at 0.8925 0.3397 0.9757; neighbours 1 W at 1.89 Å, 1 Li at 2.07 Å, 4 Ca at 2.41–2.71 Å
O ×12 at 0.5000 0.7500 0.8750; neighbours 2 Li at 1.93 Å, 4 Ca at 2.32 Å
Volume 549.1 Å³ per formula unit, formation energy -1.371 eV/atom
Same arrangement of atoms: Li6Ca12Re4N16O3, Li6Ca12Mo4N16O3